Crystal structures (computed, ±1.2 kcal/mol per atom)

Cs2AlGaH6
Space group Fm-3m (No. 225), 40 atoms in the conventional cell
Cell: a = 8.529 Å
Cs ×8; neighbours 12 H at 3.04 Å
Al ×4; neighbours 6 H at 1.78 Å
Ga ×4
H ×24; neighbours 1 Al at 1.78 Å, 4 Cs at 3.04 Å
Volume 155.1 Å³ per formula unit, formation energy -28 kcal/mol

Cs2Na6Al6Ge7O30
Space group P3 (No. 143), 51 atoms in the conventional cell
Cell: a = 12.832 Å, c = 5.155 Å
Cs ×1; neighbours 15 O at 3.12–3.82 Å
Cs ×1; neighbours 15 O at 3.13–3.89 Å
Na ×3; neighbours 5 O at 2.27–2.56 Å
Na ×3; neighbours 6 O at 2.34–3.05 Å
Al ×3; neighbours 4 O at 1.74–1.75 Å
Al ×3; neighbours 4 O at 1.74–1.76 Å
Ge ×3; neighbours 4 O at 1.73–1.74 Å
Ge ×3; neighbours 4 O at 1.73 Å
Ge ×1; neighbours 6 O at 1.84–1.87 Å
O ×3; neighbours 1 Ge at 1.74 Å, 1 Al at 1.76 Å, 1 Na at 2.29 Å, 1 Cs at 3.81 Å
O ×3; neighbours 1 Ge at 1.74 Å, 1 Al at 1.75 Å, 1 Na at 2.35 Å, 1 Cs at 3.77 Å
O ×3; neighbours 1 Ge at 1.73 Å, 1 Al at 1.74 Å, 1 Na at 2.27 Å, 1 Cs at 3.71 Å
O ×3; neighbours 1 Ge at 1.74 Å, 1 Al at 1.75 Å, 1 Na at 2.39 Å, 1 Cs at 3.72 Å
O ×3; neighbours 1 Ge at 1.74 Å, 1 Al at 1.75 Å, 1 Na at 2.29 Å, 1 Cs at 3.82 Å
O ×3; neighbours 1 Ge at 1.74 Å, 1 Al at 1.75 Å, 1 Na at 2.34 Å, 1 Cs at 3.89 Å
O ×3; neighbours 1 Ge at 1.84 Å, 2 Na at 2.35–2.41 Å
O ×3; neighbours 1 Ge at 1.87 Å, 3 Na at 2.41–3.05 Å
O ×3; neighbours 1 Ge at 1.73 Å, 1 Al at 1.74 Å, 2 Cs at 3.12–3.64 Å
O ×3; neighbours 1 Ge at 1.73 Å, 1 Al at 1.74 Å, 2 Cs at 3.13–3.60 Å
Volume 735.1 Å³ per formula unit, formation energy -2660 kcal/mol

Cs3AlGe2O7
Space group C2/c (No. 15), 52 atoms in the conventional cell
Cell: a = 9.579 Å, b = 17.102 Å, c = 7.599 Å, β = 126.63 °
Cs ×8; neighbours 9 O at 2.89–3.53 Å
Cs ×4; neighbours 10 O at 3.15–3.60 Å
Al ×4; neighbours 4 O at 1.75 Å
Ge ×8; neighbours 4 O at 1.70–1.79 Å
O ×8; neighbours 1 Al at 1.75 Å, 1 Ge at 1.76 Å, 3 Cs at 3.15–3.53 Å
O ×8; neighbours 1 Al at 1.76 Å, 1 Ge at 1.76 Å, 4 Cs at 3.25–3.60 Å
O ×8; neighbours 1 Ge at 1.70 Å, 5 Cs at 2.89–3.27 Å
O ×4; neighbours 2 Ge at 1.79 Å, 4 Cs at 3.31–3.45 Å
Volume 249.8 Å³ per formula unit, formation energy -713 kcal/mol